Relaxed crystal structures (computed, from a machine-learned potential, ±0.03 eV per atom)

MgZn4Ti2O8
Space group P-1 (No. 2), 15 atoms in the conventional cell
Cell: a = 5.904 Å, b = 5.939 Å, c = 6.181 Å, α = 62.27 °, β = 89.62 °, γ = 60.35 °
Mg ×1 at 0.5000 0.5000 0.5000
Ti ×1 at 0.0000 0.5000 0.5000
Ti ×1 at 0.5000 0.0000 0.5000
Zn ×2 at 0.3646 0.7935 0.0448
Zn ×1 at 0.0000 0.0000 0.5000
Zn ×1 at 0.0000 0.5000 0.0000
O ×2 at 0.7600 0.4945 0.2542
O ×2 at 0.2816 0.9765 0.2734
O ×2 at 0.2653 0.4843 0.2669
O ×2 at 0.2185 0.0524 0.6953
Volume 159.5 Å³ per formula unit, formation energy -33.98 eV per formula unit

MgZn2Ti4O10
Space group P1 (No. 1), 17 atoms in the conventional cell
Cell: a = 3.362 Å, b = 7.282 Å, c = 12.147 Å, α = 91.30 °, β = 91.71 °, γ = 90.93 °
Mg ×1 at 0.7279 0.1852 0.7483
Ti ×1 at 0.7915 0.5572 0.1113
Ti ×1 at 0.2555 0.5061 0.8929
Ti ×1 at 0.2299 0.4981 0.6051
Ti ×1 at 0.6863 0.5681 0.3960
Zn ×1 at 0.3343 0.8435 0.2321
Zn ×1 at 0.8495 0.8357 0.7471
O ×1 at 0.2261 0.6102 0.7504
O ×1 at 0.7431 0.4820 0.2493
O ×1 at 0.2751 0.4704 0.0665
O ×1 at 0.7621 0.5999 0.9358
O ×1 at 0.2025 0.4687 0.4348
O ×1 at 0.7265 0.5977 0.5688
O ×1 at 0.6036 0.7986 0.3659
O ×1 at 0.2392 0.2719 0.6447
O ×1 at 0.2500 0.2768 0.8521
O ×1 at 0.8469 0.8049 0.1488
Volume 297.1 Å³ per formula unit, formation energy -44.00 eV per formula unit

MgZn2Ti3O8
Space group C2 (No. 5), 28 atoms in the conventional cell
Cell: a = 9.574 Å, b = 5.907 Å, c = 6.940 Å, β = 132.18 °
Mg ×2 at 0.0000 0.9803 0.5000
Ti ×4 at 0.2792 0.9754 0.4894
Ti ×2 at 0.5000 0.2344 0.0000
Zn ×4 at 0.3171 0.7504 0.0197
O ×4 at 0.2056 0.9569 0.1394
O ×4 at 0.4273 0.7089 0.6391
O ×4 at 0.7035 0.0021 0.1828
O ×4 at 0.5540 0.2497 0.3350
Volume 145.4 Å³ per formula unit, formation energy -38.23 eV per formula unit

MgZn2Ti2O6
Space group P1 (No. 1), 11 atoms in the conventional cell
Cell: a = 5.273 Å, b = 5.535 Å, c = 5.565 Å, α = 69.65 °, β = 69.56 °, γ = 66.84 °
Mg ×1 at 0.0621 0.2307 0.4398
Ti ×1 at 0.2745 0.0688 0.9254
Ti ×1 at 0.7590 0.8816 0.0717
Zn ×1 at 0.5790 0.3880 0.2500
Zn ×1 at 0.4213 0.6066 0.7006
O ×1 at 0.3019 0.3455 0.6144
O ×1 at 0.0694 0.9246 0.7635
O ×1 at 0.5553 0.7068 0.9393
O ×1 at 0.7479 0.5782 0.3840
O ×1 at 0.9382 0.0776 0.2136
O ×1 at 0.4098 0.1921 0.1411
Volume 135.7 Å³ per formula unit, formation energy -27.25 eV per formula unit

MgZn2Ti4O10
Space group Amm2 (No. 38), 34 atoms in the conventional cell
Cell: a = 10.841 Å, b = 3.933 Å, c = 9.918 Å
Mg ×2 at 0.5000 0.0000 0.5735
Ti ×4 at 0.3416 0.5000 0.7279
Ti ×4 at 0.1555 0.0000 0.7816
Zn ×2 at 0.5000 0.0000 0.8906
Zn ×2 at 0.0000 0.5000 0.5920
O ×2 at 0.0000 0.0000 0.6786
O ×2 at 0.5000 0.5000 0.8593
O ×4 at 0.8362 0.5000 0.7414
O ×4 at 0.6487 0.0000 0.7493
O ×4 at 0.3875 0.5000 0.5564
O ×4 at 0.1291 0.0000 0.9487
Volume 211.4 Å³ per formula unit, formation energy -44.34 eV per formula unit

MgZn2Ti3O8
Space group C2/m (No. 12), 28 atoms in the conventional cell
Cell: a = 10.250 Å, b = 5.994 Å, c = 5.950 Å, β = 124.49 °
Mg ×2 at 0.0000 0.0000 0.0000
Ti ×2 at 0.0000 0.0000 0.5000
Ti ×4 at 0.2500 0.7500 0.5000
Zn ×4 at 0.1221 0.5000 0.8676
O ×8 at 0.0068 0.7732 0.2667
O ×4 at 0.2448 0.0000 0.2774
O ×4 at 0.2383 0.0000 0.7272
Volume 150.6 Å³ per formula unit, formation energy -39.46 eV per formula unit